# Crystal structures (computed, ±1.2 kcal/mol per atom)

### Tl3Sr6Cu3O16
Space group P1 (No. 1), 28 atoms in the conventional cell
Cell: a = 5.333 Å, b = 8.335 Å, c = 9.605 Å, α = 69.72 °, β = 74.02 °, γ = 71.68 °
Sr ×1 at 0.2620 0.7652 0.7088; neighbours 9 O at 2.59–2.78 Å
Sr ×1 at 0.5975 0.0962 0.7091; neighbours 10 O at 2.60–2.75 Å
Sr ×1 at 0.9293 0.4308 0.7056; neighbours 9 O at 2.59–2.71 Å
Sr ×1 at 0.4030 0.9025 0.2918; neighbours 10 O at 2.60–2.76 Å
Sr ×1 at 0.7323 0.2344 0.2947; neighbours 9 O at 2.61–2.72 Å
Sr ×1 at 0.0676 0.5703 0.2907; neighbours 9 O at 2.59–2.77 Å
Tl ×1 at 0.6541 0.6335 0.0003; neighbours 6 O at 2.05–3.00 Å
Tl ×1 at 0.9948 0.0212 0.9996; neighbours 7 O at 2.04–3.13 Å
Tl ×1 at 0.2774 0.3656 0.0001; neighbours 6 O at 2.13–3.08 Å
Cu ×1 at 0.4967 0.4984 0.5051; neighbours 6 O at 1.87–2.43 Å
Cu ×1 at 0.8327 0.8326 0.5001; neighbours 6 O at 1.86–2.40 Å
Cu ×1 at 0.1664 0.1681 0.4963; neighbours 6 O at 1.87–2.42 Å
O ×1 at 0.4079 0.4179 0.7619; neighbours 1 Tl at 2.13 Å, 1 Cu at 2.27 Å, 4 Sr at 2.65–2.73 Å
O ×1 at 0.7566 0.7350 0.7707; neighbours 1 Tl at 2.05 Å, 1 Cu at 2.40 Å, 4 Sr at 2.64–2.78 Å
O ×1 at 0.0785 0.0761 0.7695; neighbours 1 Tl at 2.04 Å, 1 Cu at 2.42 Å, 4 Sr at 2.67–2.73 Å
O ×1 at 0.6026 0.5807 0.2302; neighbours 1 Tl at 2.05 Å, 1 Cu at 2.43 Å, 4 Sr at 2.63–2.77 Å
O ×1 at 0.9199 0.9235 0.2294; neighbours 1 Tl at 2.04 Å, 1 Cu at 2.40 Å, 4 Sr at 2.69–2.74 Å
O ×1 at 0.2500 0.2570 0.2377; neighbours 1 Tl at 2.13 Å, 1 Cu at 2.29 Å, 4 Sr at 2.66–2.72 Å
O ×1 at 0.6651 0.6690 0.4965; neighbours 2 Cu at 1.86 Å, 4 Sr at 2.60–2.66 Å
O ×1 at 0.9981 0.9987 0.5015; neighbours 2 Cu at 1.87 Å, 4 Sr at 2.62–2.65 Å
O ×1 at 0.3314 0.3322 0.5024; neighbours 2 Cu at 1.87 Å, 4 Sr at 2.60–2.66 Å
O ×1 at 0.1666 0.6691 0.4947; neighbours 2 Cu at 1.87 Å, 4 Sr at 2.60–2.66 Å
O ×1 at 0.4996 0.9988 0.5018; neighbours 2 Cu at 1.88 Å, 4 Sr at 2.61–2.63 Å
O ×1 at 0.8298 0.3314 0.5034; neighbours 2 Cu at 1.88 Å, 4 Sr at 2.59–2.66 Å
O ×1 at 0.2117 0.6436 1.0000; neighbours 4 Tl at 2.23–3.00 Å, 2 Sr at 2.59 Å
O ×1 at 0.8720 0.3266 0.9997; neighbours 4 Tl at 2.29–3.08 Å, 2 Sr at 2.61 Å
O ×1 at 0.4490 0.9388 0.0041; neighbours 1 O at 1.42 Å, 2 Tl at 2.31–2.44 Å, 2 Sr at 2.62–2.69 Å
O ×1 at 0.5475 0.0829 0.9942; neighbours 1 O at 1.42 Å, 3 Tl at 2.29–3.13 Å, 2 Sr at 2.64–2.75 Å
Volume 373.5 Å³ per formula unit, formation energy -1138 kcal/mol

### Sr2Mg
Space group Cmcm (No. 63), 12 atoms in the conventional cell
Cell: a = 4.172 Å, b = 19.537 Å, c = 6.239 Å
Sr ×4 at 0.0000 0.9188 0.7500; neighbours 6 Mg at 3.57–3.76 Å, 8 Sr at 4.09–4.47 Å
Sr ×4 at 0.5000 0.7167 0.7500; neighbours 2 Mg at 3.59 Å, 10 Sr at 3.97–4.47 Å
Mg ×4 at 0.0000 0.5670 0.7500; neighbours 8 Sr at 3.57–3.76 Å
Volume 127.1 Å³ per formula unit, formation energy 0 kcal/mol